## Crystal structures (calculated, from a machine-learned potential, ±0.7 kcal/mol per atom)

### Na9Zn5NbSi3S6O36
Space group Cc (No. 9), 240 atoms in the conventional cell
Cell: a = 15.270 Å, b = 9.092 Å, c = 21.782 Å, β = 92.14 °
Na ×4 at 0.0042 0.6984 0.7940; neighbours 7 O at 2.27–2.95 Å
Na ×4 at 0.1790 0.2463 0.7405; neighbours 7 O at 2.31–2.97 Å
Na ×4 at 0.8367 0.2014 0.7379; neighbours 6 O at 2.26–2.52 Å
Na ×4 at 0.6607 0.6253 0.4043; neighbours 7 O at 2.29–2.41 Å
Na ×4 at 0.3260 0.5717 0.0936; neighbours 6 O at 2.24–2.63 Å
Na ×4 at 0.0123 0.6559 0.0863; neighbours 8 O at 2.30–3.05 Å
Na ×4 at 0.5250 0.4935 0.5029; neighbours 6 O at 2.30–2.85 Å
Na ×4 at 0.1544 0.4469 0.1735; neighbours 6 O at 2.42–2.69 Å
Na ×4 at 0.8683 0.4364 0.8482; neighbours 5 O at 2.15–2.76 Å
Nb ×4 at 0.8329 0.5530 0.6817; neighbours 6 O at 1.85–2.15 Å
Zn ×4 at 0.0109 0.0658 0.6625; neighbours 4 O at 1.92–2.10 Å
Zn ×4 at 0.9829 0.9315 0.3500; neighbours 4 O at 1.92–2.14 Å
Zn ×4 at 0.1805 0.5047 0.3228; neighbours 5 O at 1.95–2.15 Å
Zn ×4 at 0.1660 0.4893 0.0173; neighbours 6 O at 2.01–2.26 Å
Zn ×4 at 0.7976 0.4614 0.9870; neighbours 5 O at 1.88–2.17 Å
Si ×4 at 0.0027 0.3536 0.7563; neighbours 4 O at 1.61–1.68 Å
Si ×4 at 0.3624 0.4087 0.7435; neighbours 4 O at 1.59–1.71 Å
Si ×4 at 0.1679 0.8164 0.0750; neighbours 4 O at 1.59–1.71 Å
S ×4 at 0.6575 0.3970 0.7501; neighbours 4 O at 1.45–1.53 Å
S ×4 at 0.1741 0.7992 0.4083; neighbours 4 O at 1.45–1.49 Å
S ×4 at 0.0350 0.3425 0.4213; neighbours 4 O at 1.45–1.50 Å
S ×4 at 0.3225 0.3708 0.4271; neighbours 4 O at 1.46–1.49 Å
S ×4 at 0.8068 0.7433 0.0862; neighbours 4 O at 1.44–1.51 Å
S ×4 at 0.9665 0.3452 0.0683; neighbours 4 O at 1.44–1.54 Å
O ×4 at 0.0359 0.2571 0.7000; neighbours 1 Si at 1.61 Å, 1 Zn at 1.95 Å, 2 Na at 2.33–2.61 Å
O ×4 at 0.3980 0.4973 0.6852; neighbours 1 Si at 1.61 Å, 1 Zn at 1.92 Å, 2 Na at 2.33–2.39 Å
O ×4 at 0.5973 0.4031 0.6966; neighbours 1 S at 1.46 Å, 1 Zn at 2.10 Å
O ×4 at 0.9640 0.7443 0.3106; neighbours 1 Si at 1.61 Å, 1 Zn at 1.92 Å, 2 Na at 2.37–2.51 Å
O ×4 at 0.6168 0.5559 0.3058; neighbours 1 S at 1.45 Å, 2 Na at 2.31–2.82 Å
O ×4 at 0.9290 0.0868 0.3015; neighbours 1 Si at 1.59 Å, 1 Zn at 1.93 Å, 1 Na at 2.27 Å
O ×4 at 0.1771 0.7269 0.3478; neighbours 1 S at 1.48 Å, 1 Zn at 2.09 Å, 1 Na at 2.35 Å
O ×4 at 0.1113 0.3564 0.3806; neighbours 1 S at 1.50 Å, 1 Zn at 2.15 Å, 2 Na at 2.29–2.50 Å
O ×4 at 0.2857 0.4464 0.3731; neighbours 1 S at 1.46 Å, 1 Zn at 1.98 Å
O ×4 at 0.1778 0.3096 0.9572; neighbours 1 S at 1.45 Å, 1 Zn at 2.11 Å
O ×4 at 0.2835 0.5798 0.9842; neighbours 1 S at 1.47 Å, 1 Zn at 2.12 Å, 1 Na at 2.45 Å
O ×4 at 0.0578 0.5861 0.9805; neighbours 1 S at 1.47 Å, 1 Zn at 2.01 Å, 1 Na at 2.51 Å
O ×4 at 0.7826 0.6371 0.0395; neighbours 1 S at 1.44 Å, 1 Zn at 1.98 Å
O ×4 at 0.6930 0.3682 0.0081; neighbours 1 Si at 1.59 Å, 1 Zn at 1.88 Å, 2 Na at 2.30–2.85 Å
O ×4 at 0.9200 0.4087 0.0149; neighbours 1 S at 1.46 Å, 1 Zn at 2.00 Å, 1 Na at 3.05 Å
O ×4 at 0.8095 0.3341 0.6477; neighbours 1 S at 1.51 Å, 1 Nb at 2.15 Å, 1 Na at 2.33 Å
O ×4 at 0.9318 0.5719 0.6241; neighbours 1 S at 1.54 Å, 1 Nb at 2.01 Å, 1 Na at 2.56 Å
O ×4 at 0.7486 0.6247 0.6254; neighbours 1 Si at 1.71 Å, 1 Nb at 1.86 Å, 1 Na at 2.97 Å
O ×4 at 0.8923 0.1918 0.5770; neighbours 1 S at 1.45 Å, 2 Na at 2.30–2.63 Å
O ×4 at 0.9509 0.8104 0.5748; neighbours 1 S at 1.44 Å, 2 Na at 2.24–2.58 Å
O ×4 at 0.0757 0.1107 0.5909; neighbours 1 Si at 1.61 Å, 1 Zn at 1.92 Å, 2 Na at 2.30–2.33 Å
O ×4 at 0.0922 0.8869 0.4114; neighbours 1 S at 1.49 Å, 1 Zn at 2.14 Å, 2 Na at 2.41–2.47 Å
O ×4 at 0.0197 0.1857 0.4310; neighbours 1 S at 1.46 Å, 2 Na at 2.32–2.35 Å
O ×4 at 0.9174 0.8996 0.4310; neighbours 1 S at 1.47 Å, 1 Zn at 2.08 Å, 1 Na at 2.38 Å
O ×4 at 0.0747 0.5200 0.2699; neighbours 1 Si at 1.61 Å, 1 Zn at 1.95 Å, 3 Na at 2.33–2.75 Å
O ×4 at 0.1950 0.2500 0.2562; neighbours 1 S at 1.46 Å, 2 Na at 2.26–2.60 Å
O ×4 at 0.2618 0.5426 0.2515; neighbours 1 Si at 1.61 Å, 1 Zn at 2.06 Å, 3 Na at 2.31–2.52 Å
O ×4 at 0.2400 0.3594 0.0899; neighbours 1 S at 1.47 Å, 1 Zn at 2.24 Å, 2 Na at 2.33–2.42 Å
O ×4 at 0.1705 0.6392 0.0858; neighbours 1 Si at 1.63 Å, 1 Zn at 2.02 Å, 3 Na at 2.42–2.61 Å
O ×4 at 0.0591 0.3814 0.0706; neighbours 1 S at 1.45 Å, 1 Zn at 2.26 Å, 2 Na at 2.62–2.69 Å
O ×4 at 0.7485 0.5944 0.9132; neighbours 1 S at 1.49 Å, 1 Zn at 2.13 Å, 2 Na at 2.41–2.76 Å
O ×4 at 0.8076 0.2901 0.9181; neighbours 1 S at 1.49 Å, 1 Zn at 2.17 Å, 2 Na at 2.25–2.38 Å
O ×4 at 0.9589 0.5887 0.8911; neighbours 1 S at 1.45 Å, 2 Na at 2.15–2.46 Å
O ×4 at 0.9109 0.4471 0.7364; neighbours 1 Si at 1.68 Å, 1 Nb at 1.91 Å, 3 Na at 2.51–2.95 Å
O ×4 at 0.8551 0.7286 0.7220; neighbours 1 Si at 1.71 Å, 1 Nb at 1.85 Å, 2 Na at 2.73 Å
O ×4 at 0.7331 0.5044 0.7412; neighbours 1 S at 1.53 Å, 1 Nb at 2.08 Å, 1 Na at 2.35 Å
Volume 755.5 Å³ per formula unit, formation energy -2919 kcal/mol

---

### Na6Zn4Nb8Si9S9O72
Space group P1 (No. 1), 108 atoms in the conventional cell
Cell: a = 8.682 Å, b = 8.704 Å, c = 22.156 Å, α = 89.13 °, β = 89.62 °, γ = 60.11 °
Na: neighbours 5 to 6 O at 2.24–2.94 Å
Nb: neighbours 6 O at 1.80–2.32 Å
Zn: neighbours 3 to 6 O at 1.87–2.28 Å
Si: neighbours 4 O at 1.55–1.73 Å
S: neighbours 4 O at 1.43–1.56 Å
O: neighbours 0 to 1 Si at 1.55–1.73 Å, 0 to 1 Nb at 1.80–2.32 Å, 0 to 1 S at 1.43–1.56 Å, 0 to 1 Zn at 1.87–2.28 Å, 0 to 1 Na at 2.24–2.94 Å
Volume 1451.4 Å³ per formula unit, formation energy -5799 kcal/mol

---

### Na2Zn4Nb4Si3S9O48
Space group P1 (No. 1), 210 atoms in the conventional cell
Cell: a = 8.552 Å, b = 14.787 Å, c = 22.249 Å, α = 90.20 °, β = 90.08 °, γ = 90.01 °
Na: neighbours 5 to 7 O at 2.27–3.04 Å
Nb: neighbours 6 O at 1.78–2.23 Å
Zn: neighbours 4 to 6 O at 1.84–2.34 Å
Si: neighbours 4 O at 1.54–1.79 Å
S: neighbours 4 O at 1.42–1.57 Å
O: neighbours 0 to 1 S at 1.42–1.57 Å, 0 to 1 Zn at 1.84–2.34 Å, 0 to 1 Nb at 1.78–2.23 Å, 0 to 1 Si at 1.54–1.79 Å, 0 to 1 Na at 2.27–3.04 Å
Volume 937.8 Å³ per formula unit, formation energy -3294 kcal/mol